Co3Sn polymorphs (calculated, from a machine-learned potential, ±7 meV/atom)

A) P4/mmm, 52.4 Å³ per formula unit, relative energy 87 meV/atom; a = 3.043 Å, c = 5.655 Å
   Co (0.000, 0.000, 0.725): 10 Co at 2.50–3.11 Å, 4 Sn at 2.65 Å
   Co (0.500, 0.500, 0.500): 12 Co at 2.50–3.04 Å, 2 Sn at 2.83 Å
   Sn (0.500, 0.500, 0.000): 10 Co at 2.65–2.83 Å, 4 Sn at 3.04 Å

B) P6_3/mmc, 51.5 Å³ per formula unit, relative energy 0 meV/atom; a = 5.302 Å, c = 4.235 Å
   Co (0.317, 0.158, 0.750): 8 Co at 2.52–2.78 Å, 4 Sn at 2.65 Å
   Sn (0.667, 0.333, 0.250): 12 Co at 2.65 Å

Co3Sn2 polymorphs

a) Pnma, 74.2 Å³ per formula unit, relative energy 0 meV/atom; a = 7.034 Å, b = 5.180 Å, c = 8.141 Å
   Co (0.412, 0.250, 0.626): 5 Sn at 2.49–2.60 Å, 6 Co at 2.58–2.71 Å
   Co (0.733, 0.007, 0.624): 5 Co at 2.51–2.71 Å, 6 Sn at 2.58–2.89 Å
   Sn (0.101, 0.250, 0.146): 9 Co at 2.58–2.70 Å
   Sn (0.059, 0.250, 0.593): 8 Co at 2.49–2.89 Å, 2 Sn at 3.12 Å
b) P-6m2, 77.3 Å³ per formula unit, relative energy 66 meV/atom; a = 4.212 Å, c = 5.031 Å
   Co (0.000, 0.000, 0.746): 5 Co at 2.47–2.75 Å, 6 Sn at 2.73–2.75 Å
   Co (0.667, 0.333, 0.000): 5 Sn at 2.43–2.52 Å, 6 Co at 2.75 Å
   Sn (0.667, 0.333, 0.500): 8 Co at 2.52–2.73 Å
   Sn (0.333, 0.667, 0.000): 9 Co at 2.43–2.75 Å